Crystal structures of LiFe2C4O12 (calculated, machine-learned potential, ±7 meV/atom)

1) P1, 224.3 Å³ per formula unit, relative energy 23 meV/atom
   Li: 4 O at 1.91–2.18 Å
   Fe: 6 O at 1.87–2.11 Å
   C: 3 O at 1.23–1.32 Å
   O: 1 C at 1.23–1.32 Å, 1 Fe at 1.87–2.11 Å, 0 to 1 Li at 1.91–2.18 Å

2) P1, 230.6 Å³ per formula unit, relative energy 13 meV/atom
   Li: 4 O at 1.90–2.06 Å
   Fe: 6 O at 1.90–2.11 Å
   C: 3 O at 1.23–1.31 Å
   O: 1 C at 1.23–1.31 Å, 1 Fe at 1.90–2.11 Å, 0 to 1 Li at 1.90–2.06 Å

3) P2_1, 245.4 Å³ per formula unit, relative energy 0 meV/atom
   Li: 5 O at 1.89–2.31 Å
   Fe: 5 to 6 O at 1.87–2.14 Å
   C: 3 O at 1.22–1.34 Å
   O: 1 C at 1.22–1.34 Å, 0 to 2 Fe at 1.87–2.14 Å, 0 to 1 Li at 1.89–2.31 Å

Average Li voltages between lowest structures, 0 K (±0.2 V)

- Na5Fe2C2P2O14: step Na5Fe2C2P2O14 to Na5LiFe2C2P2O14, Li per unit of it 0 to 1, voltage against Li metal 2.87 V